# Relaxed crystal structure (calculated, ±0.03 eV per atom)

### GaGeO3
Space group Cm (No. 8), 10 atoms in the conventional cell
Cell: a = 4.982 Å, b = 4.958 Å, c = 4.643 Å, β = 94.81 °
Ga ×2 at 0.9200 0.0000 0.1373
Ge ×2 at 0.5105 0.0000 0.5674
O ×4 at 0.2606 0.7459 0.4274
O ×2 at 0.5466 0.0000 0.9411
Volume 57.1 Å³ per formula unit, formation energy -7.36 eV per formula unit